Ternary oxides from TiO2 and oxides of the alkaline earth metals (calculated, ±0.13 eV)

element,reaction,reaction energy per formula unit formed (eV),change in volume (%)
Mg,MgO + 2 TiO2 → MgTi2O5,-0.24,13.9
Ca,CaO + 2 TiO2 → CaTi2O5,-0.73,15.5
Sr,SrO + 2 TiO2 → SrTi2O5,0.08,27.2
Ba,BaO + 2 TiO2 → BaTi2O5,-1.77,-1.9